# Crystal structures (calculated, ±0.03 eV per atom)

Sr2EuVO6
Space group Fm-3m (No. 225), 40 atoms in the conventional cell
Cell: a = 8.167 Å
Sr ×8 at 0.2500 0.7500 0.2500; neighbours 12 O at 2.89 Å
Eu ×4 at 0.0000 0.0000 0.5000; neighbours 6 O at 2.22 Å
V ×4 at 0.0000 0.0000 0.0000; neighbours 6 O at 1.87 Å
O ×24 at 0.7714 0.0000 0.0000; neighbours 1 V at 1.87 Å, 1 Eu at 2.22 Å, 4 Sr at 2.89 Å
Volume 136.2 Å³ per formula unit, formation energy -29.77 eV per formula unit
Same arrangement of atoms: Rb2CuEuCl6, K2LiPrBr6, K2CuLaCl6, Cs2NaScI6

---

CeTl9Te6
Space group I4/m (No. 87), 32 atoms in the conventional cell
Cell: a = 8.809 Å, c = 13.103 Å
Ce ×2 at 0.0000 0.0000 0.0000; neighbours 6 Te at 3.16–3.20 Å, 8 Tl at 4.08 Å
Tl ×2 at 0.0000 0.0000 0.5000; neighbours 6 Te at 3.39 Å
Tl ×16 at 0.3641 0.8421 0.1604; neighbours 4 Te at 3.19–3.49 Å, 3 Tl at 3.49 Å, 1 Ce at 4.08 Å
Te ×4 at 0.0000 0.0000 0.2410; neighbours 1 Ce at 3.16 Å, 5 Tl at 3.39–3.49 Å
Te ×8 at 0.1530 0.6705 0.0000; neighbours 7 Tl at 3.19–3.47 Å, 1 Ce at 3.20 Å
Volume 508.4 Å³ per formula unit, formation energy -8.05 eV per formula unit
Same arrangement of atoms: LaTl9Te6

---

TlGaBr4
Space group P2_1/c (No. 14), 48 atoms in the conventional cell
Cell: a = 12.182 Å, b = 10.786 Å, c = 12.461 Å, β = 108.32 °
Tl ×4 at 0.2033 0.1404 0.1228; neighbours 9 Br at 3.39–3.67 Å
Tl ×4 at 0.2930 0.8463 0.4827; neighbours 7 Br at 3.30–3.54 Å
Ga ×4 at 0.9832 0.6410 0.7110; neighbours 4 Br at 2.32 Å
Ga ×4 at 0.5002 0.4222 0.2264; neighbours 4 Br at 2.32–2.36 Å
Br ×4 at 0.5213 0.2368 0.1410; neighbours 1 Ga at 2.32 Å, 1 Tl at 3.33 Å
Br ×4 at 0.3986 0.9273 0.0810; neighbours 1 Ga at 2.33 Å, 2 Tl at 3.30–3.46 Å
Br ×4 at 0.9994 0.1236 0.5984; neighbours 1 Ga at 2.32 Å, 2 Tl at 3.40–3.50 Å
Br ×4 at 0.1494 0.2037 0.3738; neighbours 1 Ga at 2.34 Å, 2 Tl at 3.41–3.46 Å
Br ×4 at 0.6962 0.9533 0.3047; neighbours 1 Ga at 2.32 Å, 2 Tl at 3.39–3.61 Å
Br ×4 at 0.8339 0.3172 0.3036; neighbours 1 Ga at 2.34 Å, 2 Tl at 3.43–3.67 Å
Br ×4 at 0.0824 0.9579 0.8878; neighbours 1 Ga at 2.33 Å, 2 Tl at 3.45–3.60 Å
Br ×4 at 0.5770 0.9221 0.6380; neighbours 1 Ga at 2.36 Å, 3 Tl at 3.39–3.54 Å
Volume 194.3 Å³ per formula unit, formation energy -6.04 eV per formula unit

---

Cs3AuF6
Space group C2/m (No. 12), 20 atoms in the conventional cell
Cell: a = 10.575 Å, b = 10.529 Å, c = 7.609 Å, β = 112.48 °
Cs ×4 at 0.2500 0.7500 0.5000; neighbours 6 F at 2.79–3.37 Å
Cs ×2 at 0.0000 0.0000 0.0000; neighbours 6 F at 2.83–3.06 Å
Au ×2 at 0.5000 0.5000 0.5000; neighbours 4 F at 1.93 Å
F ×8 at 0.5702 0.3685 0.6895; neighbours 1 Au at 1.93 Å, 3 Cs at 3.06–3.37 Å
F ×4 at 0.2074 0.0000 0.3698; neighbours 3 Cs at 2.79–2.83 Å
Volume 391.5 Å³ per formula unit, formation energy -21.32 eV per formula unit